Relaxed crystal structures (calculated, ±5 kJ/mol per atom)

MnRh2In
Space group Fm-3m (No. 225), 16 atoms in the conventional cell
Cell: a = 6.215 Å
Mn ×4 at 0.5000 0.5000 0.5000; neighbours 8 Rh at 2.69 Å, 6 In at 3.11 Å
In ×4 at 0.5000 0.0000 0.5000; neighbours 8 Rh at 2.69 Å, 6 Mn at 3.11 Å
Rh ×8 at 0.2500 0.7500 0.2500; neighbours 4 In at 2.69 Å, 4 Mn at 2.69 Å, 6 Rh at 3.11 Å
Volume 60.0 Å³ per formula unit, formation energy -192 kJ/mol
Same arrangement of atoms: MgNbOs2, LiPtAl2, Hf2TcIr, Tm2IrCu

PbTb2S4
Space group I-42d (No. 122), 28 atoms in the conventional cell
Cell: a = 8.456 Å, c = 8.415 Å
Tb ×8 at 0.2500 0.1326 0.3750; neighbours 8 S at 2.75–3.02 Å
Pb ×4 at 0.5000 0.5000 0.5000; neighbours 8 S at 2.89–3.08 Å
S ×16 at 0.3274 0.4257 0.1865; neighbours 4 Tb at 2.75–3.02 Å, 2 Pb at 2.89–3.08 Å
Volume 150.4 Å³ per formula unit, formation energy -1220 kJ/mol
Same arrangement of atoms: Nd2EuSe4, La2EuS4, YbNd2S4, PbCe2S4